## Lowest-energy products of mixtures of solids, 0 K (calculated)

PCl3 + PaCl5: no products of lower energy found
CaF2 + XeF4: no products of lower energy found
PdBr2 + FeBr3: no products of lower energy found
NiF2 + SbF5: no products of lower energy found
TiI4 + CrI3: no products of lower energy found
PtCl2 + SnCl4: no products of lower energy found
CdS + Al2S3 = CdAl2S4   -21 ± 15 kJ/mol
TcBr4 + HfBr4: no products of lower energy found

* * *

2 PbSe + 3 Rh ⟶ Pb2Rh3Se2   -47 ± 30 kJ/mol
K2Se + Y ⟶ 2 K + YSe   -22 ± 15 kJ/mol
IrCl3 + CdCl2: no products of lower energy found
Y2O3 + 2 H2O ⟶ YH3O3 + YHO2   -56 ± 30 kJ/mol
2 Pr2S3 + 3 Ce ⟶ Pr + 3 CeS + 3 PrS   -402 ± 40 kJ/mol
3 OsBr4 + 4 Gd ⟶ 3 Os + 4 GdBr3   -3063 ± 40 kJ/mol
SnTe + 2 Tl2Te ⟶ Tl4SnTe3   -10 ± 20 kJ/mol
BF3 + Zn: no products of lower energy found
SnS + Fe: no products of lower energy found
6 Nd2Se3 + 5 SiSe2 ⟶ Nd12Si5Se28   -39 ± 120 kJ/mol

* * *

MgBr2 + DyBr3: no products of lower energy found

EuI2 + Lu: no products of lower energy found

Sc2O3 + Os: no products of lower energy found

NdF3 + CrF3: no products of lower energy found

MnF4 + NiF2: no products of lower energy found

CrI3 + CoI2: no products of lower energy found

SrF2 + TlF3: no products of lower energy found

CrI3 + PbI2: no products of lower energy found

* * *

TcF4 + Ir: no products of lower energy found
Er2S3 + 6 Li = 2 Er + 3 Li2S   -186 ± 40 kJ/mol
PF5 + TcF4: no products of lower energy found
K2S + Ag: no products of lower energy found
CrN + Ho = Cr + HoN   -252 ± 20 kJ/mol
SrBr2 + La: no products of lower energy found

* * *

HfCl4 + GeCl4: no products of lower energy found

Ag2Te + HfTe2: no products of lower energy found

* * *

OsBr4 + TbBr3: no products of lower energy found
GdCl3 + FeCl3: no products of lower energy found
Sb2O5 + TiO2: no products of lower energy found
SnI2 + MnI2: no products of lower energy found
DyI3 + HgI2: no products of lower energy found
GeI4 + NbI5: no products of lower energy found
2 La2O3 + 7 Ga ⟶ LaGa6 + La3GaO6   -2 ± 30 kJ/mol
Tb2S3 + ReS2: no products of lower energy found
PbTe + Os: no products of lower energy found
ThS2 + Cs2S: no products of lower energy found